Crystal structures (computed, machine-learned potential, ±6 kJ/mol per atom)

### YUCo10
Space group Pmmm (No. 47), 12 atoms in the conventional cell
Cell: a = 4.002 Å, b = 4.850 Å, c = 8.384 Å
Y ×1 at 0.5000 0.0000 0.0000
U ×1 at 0.5000 0.5000 0.5000
Co ×2 at 0.5000 0.5000 0.8132
Co ×2 at 0.5000 0.0000 0.3426
Co ×1 at 0.0000 0.0000 0.5000
Co ×1 at 0.0000 0.5000 0.0000
Co ×4 at 0.0000 0.7530 0.7505
Volume 162.7 Å³ per formula unit, formation energy -125 kJ/mol

### Rb3Mo10O30
Space group C2/m (No. 12), 86 atoms in the conventional cell
Cell: a = 18.494 Å, b = 7.544 Å, c = 10.017 Å, β = 118.66 °
Rb ×2 at 0.5000 0.0000 0.5000
Rb ×4 at 0.6838 0.5000 0.7155
Mo ×4 at 0.7757 0.0000 0.8248
Mo ×8 at 0.9216 0.2557 0.0406
Mo ×8 at 0.6393 0.7501 0.3433
O ×4 at 0.7500 0.7500 0.5000
O ×4 at 0.7510 0.0000 0.9687
O ×4 at 0.6831 0.0000 0.6627
O ×4 at 0.9213 0.5000 0.0091
O ×4 at 0.9114 0.0000 0.0069
O ×4 at 0.6565 0.5000 0.3101
O ×4 at 0.6423 0.0000 0.3284
O ×8 at 0.9016 0.2587 0.1883
O ×8 at 0.8156 0.2434 0.8383
O ×8 at 0.5889 0.7200 0.4439
O ×8 at 0.5384 0.7456 0.1442
Volume 613.2 Å³ per formula unit, formation energy -8555 kJ/mol

### K3GeTe3
Space group C2/c (No. 15), 56 atoms in the conventional cell
Cell: a = 15.803 Å, b = 13.604 Å, c = 9.620 Å, β = 95.74 °
K ×8 at 0.7503 0.9996 0.7503
K ×8 at 0.4123 0.2490 0.8663
K ×4 at 0.5000 0.9049 0.7500
K ×4 at 0.5000 0.5950 0.7500
Ge ×8 at 0.6780 0.2499 0.0397
Te ×8 at 0.6888 0.2501 0.3099
Te ×8 at 0.5977 0.0949 0.9486
Te ×8 at 0.0970 0.9042 0.9480
Volume 257.2 Å³ per formula unit, formation energy -629 kJ/mol

### AgGd5Se8
Space group I-4 (No. 82), 28 atoms in the conventional cell
Cell: a = 8.627 Å, c = 8.731 Å
Gd ×8 at 0.3709 0.2479 0.3685
Gd ×2 at 0.0000 0.5000 0.2500
Ag ×2 at 0.0000 0.0000 0.5000
Se ×8 at 0.5699 0.8198 0.0477
Se ×8 at 0.1820 0.9246 0.8149
Volume 324.9 Å³ per formula unit, formation energy -2605 kJ/mol
Same arrangement of atoms: AgPr5Se8, AgNd5S8, TlLa5S8, AgCe5Se8

### CaAlH5
Space group P2_1/c (No. 14), 56 atoms in the conventional cell
Cell: a = 8.252 Å, b = 6.859 Å, c = 12.295 Å, β = 128.35 °
Ca ×4 at 0.2808 0.2714 0.0439
Ca ×4 at 0.8400 0.2266 0.1495
Al ×4 at 0.7138 0.2818 0.3420
Al ×4 at 0.3079 0.1917 0.3118
H ×4 at 0.4976 0.1925 0.4841
H ×4 at 0.1121 0.2105 0.1402
H ×4 at 0.1981 0.1134 0.8385
H ×4 at 0.6096 0.1447 0.1976
H ×4 at 0.6117 0.4720 0.2116
H ×4 at 0.7735 0.0988 0.4539
H ×4 at 0.7652 0.4450 0.4619
H ×4 at 0.1508 0.0613 0.3359
H ×4 at 0.9390 0.2881 0.3683
H ×4 at 0.4535 0.3071 0.2775
Volume 68.2 Å³ per formula unit, formation energy -238 kJ/mol

### Ce2VCo16
Space group P-3m1 (No. 164), 38 atoms in the conventional cell
Cell: a = 8.311 Å, c = 8.136 Å
Ce ×2 at 0.3333 0.6667 0.7409
Ce ×2 at 0.0000 0.0000 0.2468
V ×2 at 0.6667 0.3333 0.8875
Co ×12 at 0.3288 0.3732 0.2499
Co ×6 at 0.1662 0.8338 0.5161
Co ×6 at 0.8324 0.1676 0.0221
Co ×3 at 0.5000 0.5000 0.5000
Co ×3 at 0.5000 0.5000 0.0000
Co ×2 at 0.3333 0.6667 0.3909
Volume 243.3 Å³ per formula unit, formation energy -174 kJ/mol
Same arrangement of atoms: Ce2TiCo16, Ce2Co16Cu